# Crystal structures of AgZn2GaSe4 (computed, ±1.2 kcal/mol)

a) Pm, 188.6 Å³ per formula unit, relative energy 9.4 kcal/mol; a = 6.704 Å, b = 3.980 Å, c = 7.069 Å, β = 90.2 °
   Zn (0.522, 0.500, 0.165): 4 Se at 2.38–2.57 Å
   Zn (0.987, 0.000, 0.324): 4 Se at 2.40–2.56 Å
   Ga (0.985, 0.500, 0.844): 4 Se at 2.33–2.48 Å
   Ag (0.489, 0.000, 0.663): 4 Se at 2.56–2.58 Å
   Se (0.106, 0.000, 0.669): 2 Ga at 2.48 Å, 1 Zn at 2.56 Å, 1 Ag at 2.57 Å
   Se (0.139, 0.500, 0.162): 1 Ga at 2.47 Å, 3 Zn at 2.51–2.57 Å
   Se (0.638, 0.500, 0.847): 1 Ga at 2.33 Å, 1 Zn at 2.38 Å, 2 Ag at 2.58 Å
   Se (0.630, 0.000, 0.327): 3 Zn at 2.40 Å, 1 Ag at 2.56 Å

b) I-42m, 186.8 Å³ per formula unit, relative energy 0.0 kcal/mol; a = 5.794 Å, c = 11.131 Å
   Zn (0.500, 0.000, 0.250): 4 Se at 2.46 Å
   Ga (0.500, 0.500, 0.000): 4 Se at 2.40 Å
   Ag (0.000, 0.000, 0.000): 4 Se at 2.60 Å
   Se (0.735, 0.735, 0.129): 1 Ga at 2.40 Å, 2 Zn at 2.46 Å, 1 Ag at 2.60 Å